Relaxed crystal structures (calculated, ±0.05 eV per atom)

MnHO2
Space group Cm (No. 8), 8 atoms in the conventional cell
Cell: a = 5.614 Å, b = 2.878 Å, c = 4.786 Å, β = 107.28 °
Mn ×2 at 0.4768 0.5000 0.0170
H ×2 at 0.4859 0.0000 0.5618
O ×2 at 0.5568 0.0000 0.7827
O ×2 at 0.8869 0.5000 0.2232
Volume 36.9 Å³ per formula unit, formation energy -6.71 eV per formula unit

---

FePO6
Space group P2_1/c (No. 14), 32 atoms in the conventional cell
Cell: a = 5.298 Å, b = 9.462 Å, c = 10.503 Å, β = 117.89 °
Fe ×4 at 0.8172 0.1816 0.8279
P ×4 at 0.8265 0.8265 0.8223
O ×4 at 0.2125 0.9991 0.6363
O ×4 at 0.2916 0.0063 0.5461
O ×4 at 0.4680 0.2689 0.7115
O ×4 at 0.8133 0.9870 0.8057
O ×4 at 0.0851 0.2609 0.7834
O ×4 at 0.9542 0.2131 0.0241
Volume 116.3 Å³ per formula unit, formation energy -12.84 eV per formula unit